Relaxed crystal structures (computed, machine-learned potential, ±0.05 eV/atom)

SrV6O11
Space group Cmcm (No. 63), 72 atoms in the conventional cell
Cell: a = 5.757 Å, b = 10.103 Å, c = 12.930 Å
Sr ×4 at 0.0000 0.1671 0.7500; neighbours 12 O at 2.69–2.92 Å
V ×8 at 0.5000 0.0006 0.8551; neighbours 6 O at 1.92–2.11 Å, 1 V at 2.72 Å
V ×4 at 0.0000 0.0000 0.0000; neighbours 6 O at 1.95–2.06 Å
V ×8 at 0.7500 0.2500 0.0000; neighbours 6 O at 1.93–2.04 Å
V ×4 at 0.5000 0.3317 0.7500; neighbours 5 O at 1.74–2.06 Å
O ×4 at 0.0000 0.3402 0.2500; neighbours 3 V at 1.74–2.11 Å, 2 Sr at 2.88 Å
O ×16 at 0.2607 0.4123 0.0822; neighbours 3 V at 1.92–1.95 Å, 1 Sr at 2.69 Å
O ×8 at 0.5000 0.3330 0.9091; neighbours 4 V at 2.04–2.06 Å
O ×8 at 0.2726 0.0743 0.2500; neighbours 3 V at 1.83–2.03 Å, 2 Sr at 2.90–2.92 Å
O ×8 at 0.0000 0.3239 0.9186; neighbours 3 V at 1.93–1.97 Å, 1 Sr at 2.69 Å
Volume 188.0 Å³ per formula unit, formation energy -2.677 eV/atom

---

DyPb3
Space group Pm-3m (No. 221), 4 atoms in the conventional cell
Cell: a = 4.771 Å
Dy ×1 at 0.5000 0.5000 0.5000; neighbours 12 Pb at 3.37 Å, 6 Dy at 4.77 Å
Pb ×3 at 0.5000 0.0000 0.0000; neighbours 4 Dy at 3.37 Å, 8 Pb at 3.37 Å
Volume 108.6 Å³ per formula unit, formation energy -0.428 eV/atom
Same arrangement of atoms: WFe3, SmSn3, Mg3Ce, ZrIr3

---

RbH18Si2C6N
Space group P2_1/c (No. 14), 112 atoms in the conventional cell
Cell: a = 10.243 Å, b = 8.796 Å, c = 12.666 Å, β = 100.84 °
Rb ×4 at 0.4309 0.0567 0.6360; neighbours 2 N at 2.86–2.93 Å, 5 C at 3.32–3.60 Å
Si ×4 at 0.2895 0.7424 0.4508; neighbours 1 N at 1.67 Å, 3 C at 1.88–1.90 Å
Si ×4 at 0.7904 0.9388 0.6307; neighbours 1 N at 1.67 Å, 3 C at 1.88 Å
H ×4 at 0.7939 0.7362 0.2861; neighbours 1 C at 1.10 Å
H ×4 at 0.3712 0.3171 0.7700; neighbours 1 C at 1.10 Å
H ×4 at 0.0957 0.7456 0.5421; neighbours 1 C at 1.09 Å
H ×4 at 0.2966 0.2103 0.9825; neighbours 1 C at 1.09 Å
H ×4 at 0.9754 0.0932 0.7362; neighbours 1 C at 1.09 Å
H ×4 at 0.8409 0.7073 0.9728; neighbours 1 C at 1.09 Å
H ×4 at 0.1246 0.9403 0.9991; neighbours 1 C at 1.09 Å
H ×4 at 0.0440 0.6946 0.4062; neighbours 1 C at 1.09 Å
H ×4 at 0.9747 0.4033 0.7765; neighbours 1 C at 1.09 Å
H ×4 at 0.5138 0.7084 0.5716; neighbours 1 C at 1.09 Å
H ×4 at 0.3837 0.7921 0.1463; neighbours 1 C at 1.10 Å
H ×4 at 0.2662 0.4439 0.6839; neighbours 1 C at 1.09 Å
H ×4 at 0.3068 0.5027 0.3455; neighbours 1 C at 1.09 Å
H ×4 at 0.1348 0.1796 0.9114; neighbours 1 C at 1.09 Å
H ×4 at 0.5864 0.4541 0.4275; neighbours 1 C at 1.09 Å
H ×4 at 0.5713 0.1365 0.1746; neighbours 1 C at 1.10 Å
H ×4 at 0.7390 0.1605 0.2408; neighbours 1 C at 1.09 Å
H ×4 at 0.9838 0.9701 0.3862; neighbours 1 C at 1.09 Å
C ×4 at 0.0317 0.4970 0.8193; neighbours 3 H at 1.09 Å, 1 Si at 1.88 Å
C ×4 at 0.7998 0.7655 0.5442; neighbours 3 H at 1.09 Å, 1 Si at 1.89 Å, 1 Rb at 3.35 Å
C ×4 at 0.3247 0.8764 0.8340; neighbours 3 H at 1.09 Å, 1 Si at 1.90 Å, 1 Rb at 3.32 Å
C ×4 at 0.1231 0.6797 0.4763; neighbours 3 H at 1.09 Å, 1 Si at 1.88 Å
C ×4 at 0.7309 0.8593 0.7526; neighbours 3 H at 1.09 Å, 1 Si at 1.90 Å, 2 Rb at 3.56–3.60 Å
C ×4 at 0.5877 0.1702 0.9287; neighbours 3 H at 1.09 Å, 1 Si at 1.90 Å, 1 Rb at 3.49 Å
N ×4 at 0.3118 0.9283 0.4334; neighbours 2 Si at 1.67 Å, 2 Rb at 2.86–2.93 Å
Volume 280.2 Å³ per formula unit, formation energy -0.295 eV/atom

---

CaBr
Space group P6_3mc (No. 186), 4 atoms in the conventional cell
Cell: a = 3.996 Å, c = 9.814 Å
Ca ×2 at 0.3333 0.6667 0.3386; neighbours 4 Br at 2.97–3.01 Å
Br ×2 at 0.3333 0.6667 0.0364; neighbours 4 Ca at 2.97–3.01 Å
Volume 67.9 Å³ per formula unit, formation energy -1.369 eV/atom
Same arrangement of atoms: IrN, TiI

---

AgSmH4C2SO10
Space group P2_1/c (No. 14), 76 atoms in the conventional cell
Cell: a = 6.590 Å, b = 13.808 Å, c = 8.892 Å, β = 97.28 °
Sm ×4 at 0.7246 0.9116 0.2830; neighbours 9 O at 2.39–2.59 Å
Ag ×4 at 0.2116 0.7403 0.2748; neighbours 4 O at 2.26–2.61 Å
H ×4 at 0.8230 0.0982 0.4582; neighbours 1 O at 0.97 Å
H ×4 at 0.5902 0.0972 0.4051; neighbours 1 O at 0.98 Å
H ×4 at 0.7170 0.0264 0.9739; neighbours 1 O at 0.97 Å
H ×4 at 0.9050 0.0574 0.0922; neighbours 1 O at 0.97 Å
C ×4 at 0.6227 0.7785 0.9781; neighbours 2 O at 1.24–1.27 Å, 1 C at 1.53 Å
C ×4 at 0.8530 0.7629 0.0231; neighbours 2 O at 1.25 Å, 1 C at 1.53 Å
S ×4 at 0.7722 0.9684 0.6925; neighbours 4 O at 1.45–1.48 Å
O ×4 at 0.9423 0.7036 0.9486; neighbours 1 C at 1.25 Å, 1 Sm at 2.49 Å, 1 Ag at 2.61 Å
O ×4 at 0.5341 0.8349 0.0567; neighbours 1 C at 1.24 Å, 1 Sm at 2.47 Å
O ×4 at 0.7233 0.0909 0.3684; neighbours 2 H at 0.97 Å, 1 Ag at 2.49 Å, 1 Sm at 2.59 Å
O ×4 at 0.6626 0.9254 0.5525; neighbours 1 S at 1.48 Å, 1 Sm at 2.49 Å
O ×4 at 0.9303 0.0350 0.6495; neighbours 1 S at 1.48 Å, 1 Sm at 2.39 Å
O ×4 at 0.8644 0.8937 0.7941; neighbours 1 S at 1.45 Å
O ×4 at 0.6214 0.0253 0.7664; neighbours 1 S at 1.48 Å, 1 Sm at 2.43 Å
O ×4 at 0.7841 0.0165 0.0764; neighbours 2 H at 0.97 Å, 1 Sm at 2.41 Å
O ×4 at 0.5420 0.7302 0.8651; neighbours 1 C at 1.27 Å, 1 Ag at 2.26 Å, 1 Sm at 2.46 Å
O ×4 at 0.9323 0.8107 0.1358; neighbours 1 C at 1.26 Å, 1 Ag at 2.30 Å, 1 Sm at 2.45 Å
Volume 200.6 Å³ per formula unit, formation energy -1.626 eV/atom

---

TbCe3
Space group I4/mmm (No. 139), 8 atoms in the conventional cell
Cell: a = 5.048 Å, c = 10.117 Å
Tb ×2 at 0.5000 0.5000 0.5000; neighbours 12 Ce at 3.57 Å
Ce ×4 at 0.0000 0.5000 0.2500; neighbours 14 Ce at 3.57–5.06 Å, 4 Tb at 3.57 Å
Ce ×2 at 0.5000 0.5000 0.0000; neighbours 4 Tb at 3.57 Å, 12 Ce at 3.57–5.05 Å
Volume 128.9 Å³ per formula unit, formation energy 0.038 eV/atom
Same arrangement of atoms: Np3Hg, Th3Ni, Np3As, Ac3Zr

---

Mg14CuCO16
Space group Pmm2 (No. 25), 32 atoms in the conventional cell
Cell: a = 8.441 Å, b = 8.612 Å, c = 4.128 Å
Mg ×1 at 0.5000 0.5000 0.9979; neighbours 6 O at 2.04–2.11 Å
Mg ×1 at 0.0000 0.5000 0.9971; neighbours 6 O at 2.02–2.11 Å
Mg ×2 at 0.7348 0.0000 0.4947; neighbours 6 O at 1.98–2.32 Å
Mg ×2 at 0.7477 0.5000 0.4980; neighbours 6 O at 2.06–2.20 Å
Mg ×2 at 0.5000 0.2527 0.4981; neighbours 6 O at 2.07–2.18 Å
Mg ×2 at 0.0000 0.2656 0.4951; neighbours 6 O at 2.02–2.37 Å
Mg ×4 at 0.7505 0.2487 0.9984; neighbours 6 O at 2.06–2.16 Å
Cu ×1 at 0.5000 0.0000 0.9974; neighbours 6 O at 1.95–2.27 Å
C ×1 at 0.0000 0.0000 0.9316; neighbours 1 O at 1.20 Å
O ×2 at 0.5000 0.2634 0.9980; neighbours 5 Mg at 2.04–2.12 Å, 1 Cu at 2.27 Å
O ×2 at 0.0000 0.2650 0.9982; neighbours 5 Mg at 2.02–2.11 Å
O ×4 at 0.7540 0.2443 0.4979; neighbours 6 Mg at 2.06–2.20 Å
O ×1 at 0.5000 0.0000 0.4978; neighbours 4 Mg at 1.98–2.18 Å, 2 Cu at 2.06 Å
O ×1 at 0.0000 0.0000 0.6410; neighbours 1 C at 1.20 Å, 4 Mg at 2.32–2.37 Å
O ×1 at 0.5000 0.5000 0.4980; neighbours 6 Mg at 2.06–2.13 Å
O ×1 at 0.0000 0.5000 0.4975; neighbours 6 Mg at 2.02–2.13 Å
O ×2 at 0.7304 0.0000 0.9983; neighbours 1 Cu at 1.95 Å, 4 Mg at 2.05–2.15 Å
O ×2 at 0.7501 0.5000 0.9979; neighbours 6 Mg at 2.06–2.16 Å
Volume 300.1 Å³ per formula unit, formation energy -2.707 eV/atom

---

K2GeSe3
Space group P-1 (No. 2), 12 atoms in the conventional cell
Cell: a = 6.770 Å, b = 7.356 Å, c = 8.480 Å, α = 74.99 °, β = 73.15 °, γ = 66.99 °
K ×2 at 0.3940 0.7948 0.8871; neighbours 7 Se at 3.27–3.97 Å
K ×2 at 0.1464 0.4609 0.6863; neighbours 7 Se at 3.29–3.90 Å
Ge ×2 at 0.8587 0.0595 0.6851; neighbours 4 Se at 2.30–2.43 Å
Se ×2 at 0.6595 0.3877 0.7137; neighbours 1 Ge at 2.30 Å, 5 K at 3.27–3.48 Å
Se ×2 at 0.8668 0.8145 0.9177; neighbours 1 Ge at 2.30 Å, 5 K at 3.29–3.45 Å
Se ×2 at 0.2244 0.0405 0.5335; neighbours 2 Ge at 2.40–2.43 Å, 4 K at 3.34–3.97 Å
Volume 183.4 Å³ per formula unit, formation energy -1.012 eV/atom